## Polymorphs of Mg14CrSi (computed, machine-learned potential, ±7 meV/atom)

a) P-6m2, 339.3 Å³ per formula unit, energy above the lowest 0 meV/atom; a = 6.259 Å, c = 10.001 Å
   Mg: 10 to 12 Mg at 3.05–3.21 Å, 0 to 2 Si at 3.04–3.13 Å, 0 to 2 Cr at 3.08–3.13 Å
   Cr: 12 Mg at 3.08–3.13 Å
   Si: 12 Mg at 3.04–3.13 Å
b) Amm2, 339.8 Å³ per formula unit, energy above the lowest 1 meV/atom; a = 10.095 Å, b = 6.231 Å, c = 10.805 Å
   Mg: 8 to 12 Mg at 3.04–3.23 Å, 0 to 1 Si at 2.98–3.03 Å, 0 to 2 Cr at 2.97–3.19 Å
   Cr: 10 Mg at 2.97–3.19 Å, 2 Si at 3.12 Å
   Si: 8 Mg at 2.98–3.03 Å, 2 Cr at 3.12 Å